Relaxed crystal structure (computed, ±0.03 eV per atom)

SrVPO6
Space group P2_1/c (No. 14), 36 atoms in the conventional cell
Cell: a = 5.402 Å, b = 9.784 Å, c = 8.511 Å, β = 90.72 °
Sr ×4 at 0.8425 0.1843 0.0763; neighbours 9 O at 2.42–3.16 Å
V ×4 at 0.3357 0.0896 0.4116; neighbours 6 O at 1.62–2.18 Å
P ×4 at 0.6676 0.8892 0.2166; neighbours 4 O at 1.50–1.56 Å
O ×4 at 0.8891 0.9182 0.1165; neighbours 1 P at 1.50 Å, 2 Sr at 2.42–2.64 Å
O ×4 at 0.6940 0.0735 0.5308; neighbours 2 V at 1.68–2.18 Å, 1 Sr at 2.53 Å
O ×4 at 0.0754 0.1309 0.3286; neighbours 1 V at 1.62 Å, 2 Sr at 2.53–3.06 Å
O ×4 at 0.2545 0.3348 0.1178; neighbours 1 P at 1.56 Å, 1 V at 1.96 Å, 1 Sr at 2.69 Å
O ×4 at 0.5286 0.4718 0.7299; neighbours 1 P at 1.56 Å, 1 V at 1.97 Å, 1 Sr at 2.64 Å
O ×4 at 0.5066 0.2194 0.8568; neighbours 1 P at 1.55 Å, 1 V at 2.14 Å, 2 Sr at 2.61–3.16 Å
Volume 112.5 Å³ per formula unit, formation energy -25.65 eV per formula unit